Relaxed crystal structures (calculated, ±0.03 eV/atom)

Pr2Sn2O7
Space group Fd-3m (No. 227), 88 atoms in the conventional cell, origin choice 2
Cell: a = 10.560 Å
Pr ×16 at 0.0000 0.0000 0.5000; neighbours 8 O at 2.29–2.57 Å
Sn ×16 at 0.5000 0.0000 0.5000; neighbours 6 O at 2.06 Å
O ×8 at 0.3750 0.8750 0.8750; neighbours 4 Pr at 2.29 Å
O ×48 at 0.8750 0.8750 0.6677; neighbours 2 Sn at 2.06 Å, 2 Pr at 2.57 Å
Volume 147.2 Å³ per formula unit, formation energy -2.910 eV/atom
Same arrangement of atoms: Ni2Al2O7, Tl2Mn2O7, Tm2Ti2O7, Er2Sn2O7

Sr2PrSnO6
Space group Pn-3 (No. 201), 40 atoms in the conventional cell, origin choice 2
Cell: a = 8.327 Å
Sr ×2 at 0.2500 0.2500 0.2500; neighbours 12 O at 2.94 Å
Sr ×6 at 0.7500 0.7500 0.2500; neighbours 12 O at 2.54–3.35 Å
Pr ×4 at 0.5000 0.5000 0.5000; neighbours 6 O at 2.19 Å
Sn ×4 at 0.0000 0.0000 0.0000; neighbours 6 O at 2.05 Å
O ×24 at 0.9683 0.0374 0.2416; neighbours 1 Sn at 2.05 Å, 1 Pr at 2.19 Å, 4 Sr at 2.54–3.35 Å
Volume 144.3 Å³ per formula unit, formation energy -2.903 eV/atom
Same arrangement of atoms: Ba2TbCeO6, Ba2EuBiO6, TbEu2SbO6, Sr2GdSbO6

SrPr2O4
Space group Pnma (No. 62), 28 atoms in the conventional cell
Cell: a = 10.082 Å, b = 3.582 Å, c = 12.177 Å
Sr ×4 at 0.7426 0.2500 0.1468; neighbours 8 O at 2.64–3.05 Å
Pr ×4 at 0.9347 0.2500 0.8824; neighbours 6 O at 2.27–2.50 Å
Pr ×4 at 0.4021 0.2500 0.1076; neighbours 7 O at 2.35–2.97 Å
O ×4 at 0.9361 0.2500 0.5831; neighbours 3 Pr at 2.35–2.44 Å, 2 Sr at 2.66 Å
O ×4 at 0.9912 0.2500 0.2142; neighbours 3 Pr at 2.27–2.35 Å, 2 Sr at 2.64–3.05 Å
O ×4 at 0.6441 0.2500 0.5094; neighbours 4 Pr at 2.49–2.97 Å, 2 Sr at 2.70 Å
O ×4 at 0.2248 0.2500 0.6917; neighbours 3 Pr at 2.30–2.43 Å, 2 Sr at 2.68 Å
Volume 110.0 Å³ per formula unit, formation energy -3.519 eV/atom

Sr3Pr4O9
Space group P1 (No. 1), 32 atoms in the conventional cell
Cell: a = 6.927 Å, b = 9.081 Å, c = 9.521 Å, α = 91.13 °, β = 97.65 °, γ = 107.34 °
Sr ×1 at 0.1156 0.7505 0.9327; neighbours 6 O at 2.45–2.68 Å
Sr ×1 at 0.7789 0.7762 0.4215; neighbours 7 O at 2.43–3.09 Å
Sr ×1 at 0.5409 0.6104 0.0490; neighbours 5 O at 2.34–2.72 Å
Sr ×1 at 0.8193 0.1941 0.4423; neighbours 6 O at 2.39–3.11 Å
Sr ×1 at 0.6629 0.3280 0.7393; neighbours 5 O at 2.35–2.66 Å
Sr ×1 at 0.0968 0.3254 0.9304; neighbours 6 O at 2.46–2.68 Å
Pr ×1 at 0.5092 0.1530 0.0486; neighbours 6 O at 2.25–3.13 Å
Pr ×1 at 0.1909 0.6333 0.6222; neighbours 6 O at 2.26–2.66 Å
Pr ×1 at 0.9346 0.0117 0.1495; neighbours 6 O at 2.30–2.51 Å
Pr ×1 at 0.6929 0.9165 0.7624; neighbours 6 O at 2.27–2.68 Å
Pr ×1 at 0.3501 0.3400 0.3595; neighbours 5 O at 2.23–3.05 Å
Pr ×1 at 0.9668 0.5266 0.2365; neighbours 6 O at 2.19–2.52 Å
Pr ×1 at 0.1749 0.0633 0.6799; neighbours 6 O at 2.19–2.76 Å
Pr ×1 at 0.3364 0.9393 0.3700; neighbours 6 O at 2.23–2.54 Å
O ×1 at 0.2888 0.1368 0.2051; neighbours 4 Pr at 2.24–2.47 Å
O ×1 at 0.0993 0.7229 0.4082; neighbours 3 Pr at 2.23–2.29 Å, 1 Sr at 2.43 Å
O ×1 at 0.5148 0.8366 0.5428; neighbours 3 Pr at 2.27–2.66 Å, 1 Sr at 2.47 Å
O ×1 at 0.5974 0.9594 0.2259; neighbours 3 Pr at 2.38–2.61 Å, 2 Sr at 2.86–2.93 Å
O ×1 at 0.0439 0.0218 0.9287; neighbours 4 Pr at 2.32–3.13 Å, 2 Sr at 2.65–2.67 Å
O ×1 at 0.2076 0.5548 0.1034; neighbours 1 Pr at 2.19 Å, 3 Sr at 2.34–2.59 Å
O ×1 at 0.1123 0.4220 0.4494; neighbours 3 Pr at 2.25–2.48 Å, 1 Sr at 2.42 Å
O ×1 at 0.4381 0.7216 0.8310; neighbours 2 Pr at 2.27–2.40 Å, 2 Sr at 2.44–2.63 Å
O ×1 at 0.9886 0.8214 0.6719; neighbours 3 Pr at 2.19–2.68 Å, 2 Sr at 2.58–2.68 Å
O ×1 at 0.6377 0.4998 0.3032; neighbours 2 Pr at 2.23–2.39 Å, 2 Sr at 2.58–2.72 Å
O ×1 at 0.9022 0.7526 0.1232; neighbours 2 Pr at 2.30–2.47 Å, 3 Sr at 2.45–3.09 Å
O ×1 at 0.0404 0.0360 0.4141; neighbours 2 Sr at 2.43–2.52 Å, 4 Pr at 2.51–3.05 Å
O ×1 at 0.4740 0.1947 0.5162; neighbours 3 Pr at 2.26–2.76 Å, 2 Sr at 2.43–2.58 Å
O ×1 at 0.4615 0.3549 0.9290; neighbours 1 Pr at 2.26 Å, 3 Sr at 2.44–2.47 Å
O ×1 at 0.4901 0.0625 0.8218; neighbours 3 Pr at 2.27–2.41 Å, 1 Sr at 2.54 Å
O ×1 at 0.8597 0.2544 0.1257; neighbours 3 Pr at 2.33–2.52 Å, 2 Sr at 2.61–3.11 Å
O ×1 at 0.9879 0.5119 0.7791; neighbours 1 Pr at 2.26 Å, 3 Sr at 2.35–2.47 Å
O ×1 at 0.9044 0.1597 0.6889; neighbours 2 Pr at 2.30–2.43 Å, 3 Sr at 2.39–2.68 Å
Volume 282.8 Å³ per formula unit, formation energy -3.294 eV/atom

SrPrO3
Space group Pnma (No. 62), 20 atoms in the conventional cell
Cell: a = 6.102 Å, b = 8.495 Å, c = 5.956 Å
Sr ×4 at 0.0465 0.7500 0.4875; neighbours 8 O at 2.49–3.05 Å
Pr ×4 at 0.5000 0.5000 0.5000; neighbours 6 O at 2.21–2.23 Å
O ×8 at 0.2976 0.9441 0.2023; neighbours 2 Pr at 2.21–2.23 Å, 3 Sr at 2.51–3.05 Å
O ×4 at 0.4585 0.7500 0.6042; neighbours 2 Pr at 2.23 Å, 2 Sr at 2.49–2.61 Å
Volume 77.2 Å³ per formula unit, formation energy -3.231 eV/atom

Sr2PrVO6
Space group Fm-3m (No. 225), 40 atoms in the conventional cell
Cell: a = 8.240 Å
Sr ×8 at 0.2500 0.7500 0.2500; neighbours 12 O at 2.92 Å
Pr ×4 at 0.0000 0.5000 0.0000; neighbours 6 O at 2.25 Å
V ×4 at 0.0000 0.5000 0.5000; neighbours 6 O at 1.87 Å
O ×24 at 0.7727 0.0000 0.0000; neighbours 1 V at 1.87 Å, 1 Pr at 2.25 Å, 4 Sr at 2.92 Å
Volume 139.9 Å³ per formula unit, formation energy -3.016 eV/atom
Same arrangement of atoms: Cs2NaInBr6, Cs2RbYF6, Cs2TlScCl6, K2AgMoBr6